Relaxed crystal structures (computed, ±0.03 eV per atom)

Co3AlO6
Space group C2/m (No. 12), 80 atoms in the conventional cell
Cell: a = 9.788 Å, b = 5.688 Å, c = 13.773 Å, β = 90.22 °
Al ×4 at 0.6623 0.0000 0.1630; neighbours 6 O at 1.85–1.92 Å
Al ×4 at 0.8349 0.0000 0.3344; neighbours 6 O at 1.85–1.92 Å
Co ×8 at 0.4144 0.2489 0.1655; neighbours 6 O at 1.87–1.93 Å
Co ×4 at 0.2500 0.7500 0.5000; neighbours 6 O at 1.86–1.92 Å
Co ×4 at 0.1616 0.0000 0.0471; neighbours 4 O at 1.82–1.93 Å
Co ×4 at 0.4891 0.0000 0.3804; neighbours 4 O at 1.79–1.95 Å
Co ×4 at 0.8317 0.0000 0.7071; neighbours 4 O at 1.86–1.93 Å
O ×8 at 0.7552 0.7814 0.2461; neighbours 2 Al at 1.91 Å, 2 Co at 1.93 Å
O ×8 at 0.6000 0.2630 0.5861; neighbours 2 Co at 1.79–1.89 Å, 1 Al at 1.85 Å
O ×8 at 0.4222 0.7597 0.9043; neighbours 2 Co at 1.82–1.87 Å, 1 Al at 1.85 Å
O ×4 at 0.9813 0.0000 0.2470; neighbours 1 Al at 1.88 Å, 3 Co at 1.93 Å
O ×4 at 0.3194 0.0000 0.5804; neighbours 1 Al at 1.92 Å, 3 Co at 1.92–1.95 Å
O ×4 at 0.6629 0.0000 0.9040; neighbours 3 Co at 1.84–1.87 Å
O ×4 at 0.8304 0.0000 0.0931; neighbours 1 Al at 1.91 Å, 3 Co at 1.93 Å
O ×4 at 0.1800 0.0000 0.4280; neighbours 3 Co at 1.86 Å
O ×4 at 0.5017 0.0000 0.7612; neighbours 1 Al at 1.92 Å, 3 Co at 1.92–1.95 Å
Volume 95.9 Å³ per formula unit, formation energy -17.21 eV per formula unit

---

Co2AlO4
Space group Fd-3m (No. 227), 56 atoms in the conventional cell, origin choice 2
Cell: a = 8.175 Å
Al ×8 at 0.6250 0.6250 0.6250; neighbours 4 O at 1.79 Å
Co ×16 at 0.2500 0.7500 0.5000; neighbours 6 O at 2.03 Å
O ×32 at 0.4989 0.7511 0.4989; neighbours 1 Al at 1.79 Å, 3 Co at 2.03 Å
Volume 68.3 Å³ per formula unit, formation energy -13.87 eV per formula unit
Same arrangement of atoms: MgHo2Se4, ZnGa2O4, CdYb2Se4, CdTm2S4